Crystal structures (calculated, machine-learned potential, ±1.2 kcal/mol per atom)

CaMg3C4O12
Space group R-3 (No. 148), 60 atoms in the conventional cell
Cell: a = 4.699 Å, c = 30.872 Å
Ca ×3 at 0.0000 0.0000 0.0000
Mg ×6 at 0.3333 0.6667 0.9119
Mg ×3 at 0.6667 0.3333 0.8333
C ×6 at 0.6667 0.3333 0.7144
C ×6 at 0.0000 0.0000 0.8730
O ×18 at 0.2744 0.0025 0.8730
O ×18 at 0.9199 0.2985 0.7138
Volume 196.8 Å³ per formula unit, formation energy -1096 kcal/mol

YbMnCuP2
Space group P3m1 (No. 156), 5 atoms in the conventional cell
Cell: a = 3.959 Å, c = 6.475 Å
Yb ×1 at 0.0000 0.0000 0.9862
Mn ×1 at 0.6667 0.3333 0.3795
Cu ×1 at 0.3333 0.6667 0.6377
P ×1 at 0.3333 0.6667 0.2471
P ×1 at 0.6667 0.3333 0.7494
Volume 87.9 Å³ per formula unit, formation energy -92 kcal/mol

Li7CoMn4O12
Space group C2 (No. 5), 48 atoms in the conventional cell
Cell: a = 5.026 Å, b = 8.439 Å, c = 9.563 Å, β = 98.19 °
Li ×4 at 0.2831 0.6696 0.2570
Li ×4 at 0.2510 0.3332 0.2552
Li ×4 at 0.7561 0.4968 0.2525
Li ×2 at 0.0000 0.3338 0.5000
Mn ×2 at 0.0000 0.9999 0.5000
Mn ×2 at 0.0000 0.6655 0.5000
Mn ×2 at 0.0000 0.4979 0.0000
Mn ×2 at 0.0000 0.8363 0.0000
Co ×2 at 0.0000 0.1670 0.0000
O ×4 at 0.1503 0.1550 0.3893
O ×4 at 0.1402 0.6669 0.8940
O ×4 at 0.1089 0.8325 0.3872
O ×4 at 0.1025 0.3328 0.8800
O ×4 at 0.1505 0.5115 0.3884
O ×4 at 0.6032 0.5016 0.8819
Volume 200.7 Å³ per formula unit, formation energy -1171 kcal/mol

K2NaGaF6
Space group Fm-3m (No. 225), 40 atoms in the conventional cell
Cell: a = 8.174 Å
K ×8 at 0.7500 0.7500 0.2500
Na ×4 at 0.0000 0.5000 0.5000
Ga ×4 at 0.5000 0.0000 0.0000
F ×24 at 0.7300 0.0000 0.0000
Volume 136.5 Å³ per formula unit, formation energy -719 kcal/mol

V3O4F2
Space group Pc (No. 7), 18 atoms in the conventional cell
Cell: a = 4.518 Å, b = 4.518 Å, c = 10.147 Å, β = 116.01 °
V ×2 at 0.9735 0.7458 0.9785
V ×2 at 0.6640 0.7469 0.6642
V ×2 at 0.3432 0.7570 0.3492
O ×2 at 0.0299 0.5552 0.8300
O ×2 at 0.7190 0.5374 0.5083
O ×2 at 0.2998 0.0452 0.0062
O ×2 at 0.6366 0.0515 0.3299
F ×2 at 0.3588 0.5639 0.1680
F ×2 at 0.9753 0.0545 0.6657
Volume 93.1 Å³ per formula unit, formation energy -563 kcal/mol

HfTaRu2
Space group P4/mmm (No. 123), 4 atoms in the conventional cell
Cell: a = 4.516 Å, c = 3.150 Å
Hf ×1 at 0.5000 0.5000 0.0000
Ta ×1 at 0.0000 0.0000 0.0000
Ru ×2 at 0.5000 0.0000 0.5000
Volume 64.2 Å³ per formula unit, formation energy -53 kcal/mol

Zn4MnS5
Space group Cm (No. 8), 40 atoms in the conventional cell
Cell: a = 33.363 Å, b = 3.838 Å, c = 6.293 Å, β = 90.02 °
Mn ×2 at 0.8686 0.0000 0.0004
Mn ×2 at 0.7653 0.5000 0.0002
Zn ×2 at 0.9346 0.0000 0.4995
Zn ×2 at 0.8334 0.5000 0.5005
Zn ×2 at 0.7321 0.0000 0.4993
Zn ×2 at 0.6328 0.5000 0.4987
Zn ×2 at 0.5335 0.0000 0.4987
Zn ×2 at 0.9689 0.5000 0.9989
Zn ×2 at 0.6643 0.0000 0.9994
Zn ×2 at 0.5666 0.5000 0.9996
S ×2 at 0.9368 0.0000 0.8717
S ×2 at 0.8330 0.5000 0.8708
S ×2 at 0.7296 0.0000 0.8700
S ×2 at 0.6322 0.5000 0.8722
S ×2 at 0.5345 0.0000 0.8722
S ×2 at 0.9673 0.5000 0.3723
S ×2 at 0.8675 0.0000 0.3850
S ×2 at 0.7664 0.5000 0.3848
S ×2 at 0.6658 0.0000 0.3726
S ×2 at 0.5665 0.5000 0.3731
Volume 201.4 Å³ per formula unit, formation energy -243 kcal/mol

Na4AlTaSi3O12
Space group R3c (No. 161), 126 atoms in the conventional cell
Cell: a = 8.862 Å, c = 21.475 Å
Na ×18 at 0.6325 0.0086 0.2441
Na ×6 at 0.3333 0.6667 0.1623
Ta ×6 at 0.3333 0.6667 0.3121
Al ×6 at 0.3333 0.6667 0.0222
Si ×18 at 0.2929 0.0060 0.2534
O ×18 at 0.5274 0.6893 0.9792
O ×18 at 0.1365 0.6425 0.3575
O ×18 at 0.3557 0.5062 0.0807
O ×18 at 0.3077 0.8282 0.2528
Volume 243.4 Å³ per formula unit, formation energy -1417 kcal/mol

Crystal structure (±0.03 eV/atom)

### Cs2Se
Space group Fdd2 (No. 43), 24 atoms in the conventional cell
Cell: a = 10.688 Å, b = 18.989 Å, c = 5.386 Å
Cs ×16 at 0.8190 0.4338 0.9531; neighbours 4 Se at 3.49–3.79 Å
Se ×8 at 0.0000 0.5000 0.4665; neighbours 8 Cs at 3.49–3.79 Å
Volume 136.6 Å³ per formula unit, formation energy -1.217 eV/atom